# Crystal structure (calculated, ±0.05 eV/atom)

Li3NiN2
Space group Imma (No. 74), 48 atoms in the conventional cell
Cell: a = 6.915 Å, b = 7.028 Å, c = 10.468 Å
Li ×4 at 0.5000 0.7500 0.1652; neighbours 4 N at 2.02–2.27 Å
Li ×4 at 0.5000 0.7500 0.9417; neighbours 4 N at 1.92–2.42 Å
Li ×16 at 0.7631 0.4971 0.1254; neighbours 4 N at 2.07–2.34 Å
Ni ×4 at 0.0000 0.2500 0.9846; neighbours 2 N at 1.74 Å
Ni ×4 at 0.0000 0.2500 0.2158; neighbours 2 N at 1.70 Å
N ×8 at 0.2509 0.2500 0.9763; neighbours 1 Ni at 1.74 Å, 6 Li at 1.92–2.34 Å
N ×8 at 0.0000 0.0208 0.2692; neighbours 1 Ni at 1.70 Å, 6 Li at 2.02–2.42 Å
Volume 63.6 Å³ per formula unit, formation energy -0.121 eV/atom